## LiCrSnO4 polymorphs (computed, from a machine-learned potential, ±5 kJ/mol)

A) P4_322, 74.7 Å³ per formula unit, relative energy 56.3 kJ/mol; a = 5.975 Å, c = 8.374 Å
   Li (0.500, 0.732, 0.000): 6 O at 2.01–2.17 Å
   Cr (0.000, 0.744, 0.000): 6 O at 1.95–2.01 Å
   Sn (0.751, 0.751, 0.625): 4 O at 1.93–1.97 Å
   O (0.521, 0.762, 0.251): 1 Sn at 1.93 Å, 1 Cr at 1.95 Å, 2 Li at 2.01–2.11 Å
   O (0.763, 0.983, 0.014): 1 Sn at 1.97 Å, 2 Cr at 1.98–2.01 Å, 1 Li at 2.17 Å

B) Imma, 77.4 Å³ per formula unit, relative energy 0.0 kJ/mol; a = 5.890 Å, b = 6.186 Å, c = 8.496 Å
   Li (0.500, 0.750, 0.628): 4 O at 1.97–2.07 Å
   Cr (0.250, 0.750, 0.250): 6 O at 2.00 Å
   Sn (0.500, 0.000, 0.000): 6 O at 2.04–2.07 Å
   O (0.500, 0.031, 0.761): 2 Cr at 2.00 Å, 1 Sn at 2.04 Å, 1 Li at 2.07 Å
   O (0.233, 0.750, 0.487): 1 Li at 1.97 Å, 1 Cr at 2.02 Å, 2 Sn at 2.07 Å

---

## LiCrTiO4 polymorphs (±7 meV/atom)

A) Pmc2_1, 68.7 Å³ per formula unit, relative energy 22 meV/atom; a = 2.936 Å, b = 4.929 Å, c = 9.493 Å
   Li (0.000, 0.307, 0.968): 4 O at 1.81–2.04 Å
   Ti (0.000, 0.255, 0.643): 6 O at 1.90–2.04 Å
   Cr (0.500, 0.243, 0.362): 6 O at 1.95–2.01 Å
   O (0.000, 0.060, 0.459): 1 Li at 1.81 Å, 2 Cr at 1.95 Å, 1 Ti at 1.99 Å
   O (0.500, 0.461, 0.539): 2 Li at 1.98 Å, 1 Cr at 1.99 Å, 2 Ti at 2.04 Å
   O (0.000, 0.525, 0.785): 1 Ti at 1.90 Å, 2 Cr at 2.00 Å, 1 Li at 2.04 Å
   O (0.500, 0.954, 0.213): 2 Ti at 1.91 Å, 1 Cr at 2.01 Å

B) Imma, 70.9 Å³ per formula unit, relative energy 0 meV/atom; a = 5.852 Å, b = 5.884 Å, c = 8.239 Å
   Li (0.500, 0.250, 0.629): 4 O at 1.96 Å
   Ti (0.000, 0.500, 0.500): 6 O at 1.94–1.97 Å
   Cr (0.750, 0.250, 0.250): 6 O at 1.98 Å
   O (0.777, 0.250, 0.492): 2 Ti at 1.97 Å, 1 Li at 1.97 Å, 1 Cr at 2.00 Å
   O (0.000, 0.023, 0.265): 1 Ti at 1.94 Å, 1 Li at 1.96 Å, 2 Cr at 1.98 Å

---

## LiCrV2O6 polymorphs (±1.5 kcal/mol)

a) P1, 95.7 Å³ per formula unit, energy above the lowest 0.0 kcal/mol; a = 4.903 Å, b = 4.954 Å, c = 5.271 Å, α = 116.8 °, β = 90.1 °, γ = 119.2 °
   Li: 6 O at 1.91–2.31 Å
   V: 6 O at 1.71–2.28 Å
   Cr: 6 O at 1.92–2.05 Å
   O: 1 Cr at 1.92–2.05 Å, 2 V at 1.71–2.28 Å, 1 Li at 1.91–2.31 Å

b) C2/m, 105.5 Å³ per formula unit, energy above the lowest 16.5 kcal/mol; a = 12.883 Å, b = 8.861 Å, c = 5.764 Å, β = 105.8 °
   Li: 4 to 6 O at 1.89–2.45 Å
   V: 6 O at 1.74–2.16 Å
   Cr: 6 O at 1.96–2.02 Å
   O: 1 to 3 V at 1.74–2.16 Å, 0 to 2 Cr at 1.96–2.02 Å, 0 to 2 Li at 1.89–2.45 Å

c) P1, 95.1 Å³ per formula unit, energy above the lowest 0.7 kcal/mol; a = 4.913 Å, b = 4.942 Å, c = 9.425 Å, α = 90.0 °, β = 104.8 °, γ = 119.6 °
   Li: 6 O at 1.93–2.29 Å
   V: 6 O at 1.73–2.23 Å, 0 to 1 Cr at 2.72–2.74 Å
   Cr: 6 O at 1.94–2.01 Å, 1 V at 2.72–2.74 Å
   O: 2 V at 1.73–2.23 Å, 1 Cr at 1.94–2.01 Å, 1 Li at 1.93–2.29 Å

---

## LiCrVH2P2O10 polymorphs (±3 kcal/mol)

A) P1, 167.1 Å³ per formula unit, relative energy 1.0 kcal/mol; a = 5.120 Å, b = 7.213 Å, c = 14.227 Å, α = 91.7 °, β = 94.9 °, γ = 106.4 °
   Li: 5 O at 1.92–2.39 Å
   V: 6 O at 1.85–2.03 Å
   Cr: 6 O at 1.91–1.99 Å
   P: 4 O at 1.51–1.56 Å
   H: 1 O at 0.97 Å
   O: 0 to 1 P at 1.51–1.56 Å, 0 to 1 Cr at 1.91–1.99 Å, 0 to 1 Li at 1.92–2.39 Å, 0 to 1 V at 1.85–2.03 Å, 0 to 1 H at 0.97 Å
B) P-1, 170.6 Å³ per formula unit, relative energy 1.5 kcal/mol; a = 5.204 Å, b = 7.244 Å, c = 10.195 Å, α = 104.6 °, β = 97.1 °, γ = 109.6 °
   Li: 4 O at 1.87–1.97 Å
   V: 6 O at 1.85–1.97 Å
   Cr: 6 O at 1.93–2.00 Å
   P: 4 O at 1.51–1.55 Å
   H: 1 O at 0.97 Å
   O: 0 to 1 P at 1.51–1.55 Å, 0 to 1 Cr at 1.93–2.00 Å, 0 to 1 V at 1.85–1.97 Å, 0 to 1 Li at 1.87–1.97 Å, 0 to 1 H at 0.97 Å
C) P-1, 166.7 Å³ per formula unit, relative energy 0.0 kcal/mol; a = 5.118 Å, b = 5.166 Å, c = 7.187 Å, α = 109.4 °, β = 108.2 °, γ = 94.4 °
   Li: 6 O at 1.98–2.14 Å
   V: 6 O at 1.84–1.97 Å
   Cr: 6 O at 1.94–1.98 Å
   P: 4 O at 1.52–1.55 Å
   H: 1 O at 0.98 Å
   O: 0 to 1 H at 0.98 Å, 0 to 1 V at 1.84–1.97 Å, 0 to 1 Cr at 1.94–1.98 Å, 0 to 1 Li at 1.98–2.14 Å, 0 to 1 P at 1.52–1.55 Å

---

## LiCu2C2O7 polymorphs (±1.9 kcal/mol)

1) P1, 140.9 Å³ per formula unit, relative energy 16.2 kcal/mol; a = 4.605 Å, b = 4.716 Å, c = 14.768 Å, α = 87.1 °, β = 82.9 °, γ = 62.3 °
   Li: 6 O at 2.03–2.17 Å
   Cu: 4 O at 1.76–2.00 Å
   C: 3 O at 1.27–1.29 Å
   O: 0 to 1 C at 1.27–1.29 Å, 1 to 2 Cu at 1.76–2.00 Å, 0 to 1 Li at 2.03–2.17 Å
2) P2_1/c, 125.9 Å³ per formula unit, relative energy 0.0 kcal/mol; a = 9.731 Å, b = 5.607 Å, c = 10.336 Å, β = 116.8 °
   Li: 4 O at 1.88–2.10 Å
   Cu: 5 O at 1.81–2.30 Å
   C: 3 O at 1.22–1.39 Å
   O: 0 to 4 Cu at 1.81–2.30 Å, 0 to 1 C at 1.22–1.39 Å, 0 to 2 Li at 1.88–2.10 Å
3) P-1, 140.8 Å³ per formula unit, relative energy 16.2 kcal/mol; a = 4.605 Å, b = 4.713 Å, c = 14.769 Å, α = 87.0 °, β = 82.9 °, γ = 62.3 °
   Li: 6 O at 2.03–2.18 Å
   Cu: 4 O at 1.76–2.00 Å
   C: 3 O at 1.27–1.29 Å
   O: 0 to 1 C at 1.27–1.29 Å, 1 to 2 Cu at 1.76–2.00 Å, 0 to 1 Li at 2.03–2.18 Å

---

## LiCu2F6 polymorphs (±7 meV/atom)

a) P2_1/c, 93.9 Å³ per formula unit, energy above the lowest 0 meV/atom
   Li: 6 F at 1.91–2.09 Å
   Cu: 6 F at 1.84–2.20 Å
   F: 1 to 3 Cu at 1.84–2.20 Å, 0 to 2 Li at 1.91–2.09 Å
b) C2/c, 96.0 Å³ per formula unit, energy above the lowest 12 meV/atom
   Li: 6 F at 1.96–2.18 Å
   Cu: 6 F at 1.85–2.18 Å
   F: 2 Cu at 1.85–2.18 Å, 1 Li at 1.96–2.18 Å